Crystal structure (calculated, ±5 kJ/mol per atom)

ReC
Space group P6_3/mmc (No. 194), 8 atoms in the conventional cell
Cell: a = 2.880 Å, c = 11.140 Å
Re ×4 at 0.6667 0.3333 0.3737
C ×2 at 0.0000 0.0000 0.0000
C ×2 at 0.6667 0.3333 0.7500
Volume 20.0 Å³ per formula unit, formation energy 116 kJ/mol

---

Crystal structure (±0.03 eV/atom)

### CaAl2SiO6
Space group P2_1/c (No. 14), 40 atoms in the conventional cell
Cell: a = 9.567 Å, b = 8.642 Å, c = 5.260 Å, β = 105.39 °
Ca ×4 at 0.2667 0.9385 0.0141; neighbours 8 O at 2.32–2.83 Å
Al ×4 at 0.5386 0.1528 0.3307; neighbours 4 O at 1.72–1.78 Å
Al ×4 at 0.2566 0.3393 0.0144; neighbours 6 O at 1.80–2.09 Å
Si ×4 at 0.0365 0.6538 0.8125; neighbours 4 O at 1.60–1.66 Å
O ×4 at 0.3466 0.1697 0.2364; neighbours 3 Al at 1.78–1.93 Å, 1 Ca at 2.34 Å
O ×4 at 0.6165 0.9762 0.2946; neighbours 2 Al at 1.73–1.80 Å, 1 Ca at 2.32 Å
O ×4 at 0.6157 0.2270 0.6391; neighbours 2 Al at 1.72–1.74 Å, 2 Ca at 2.36–2.39 Å
O ×4 at 0.8614 0.6663 0.7262; neighbours 1 Si at 1.62 Å, 2 Al at 1.99–2.09 Å, 1 Ca at 2.48 Å
O ×4 at 0.1127 0.4893 0.8174; neighbours 1 Si at 1.60 Å, 1 Al at 1.97 Å, 1 Ca at 2.52 Å
O ×4 at 0.0961 0.7420 0.0977; neighbours 2 Si at 1.64–1.66 Å, 2 Ca at 2.47–2.83 Å
Volume 104.8 Å³ per formula unit, formation energy -3.411 eV/atom